Crystal structures of Cs2Li3I5 (calculated, ±6 kJ/mol)

a) C2, 371.6 Å³ per formula unit, relative energy 0.0 kJ/mol; a = 16.496 Å, b = 4.630 Å, c = 10.782 Å, β = 115.5 °
   Cs (0.816, 0.502, 0.273): 8 I at 3.76–4.29 Å
   Li (0.449, 0.502, 0.707): 4 I at 2.69–2.73 Å
   Li (0.500, 0.999, 0.000): 6 I at 3.08–3.11 Å
   I (0.642, 0.002, 0.305): 3 Li at 2.73–3.11 Å, 3 Cs at 3.82–4.29 Å
   I (0.397, 0.502, 0.059): 3 Li at 2.69–3.10 Å, 3 Cs at 3.79–3.89 Å
   I (0.500, 0.503, 0.500): 2 Li at 2.71 Å, 4 Cs at 3.76 Å

b) C2, 372.8 Å³ per formula unit, relative energy 0.0 kJ/mol; a = 16.523 Å, b = 4.634 Å, c = 10.789 Å, β = 115.5 °
   Cs (0.684, 1.000, 0.727): 8 I at 3.77–4.30 Å
   Li (0.052, 0.999, 0.293): 4 I at 2.71–2.72 Å
   Li (0.000, 0.495, 0.000): 6 I at 3.09–3.11 Å
   I (0.859, 0.500, 0.696): 3 Li at 2.72–3.10 Å, 3 Cs at 3.83–4.30 Å
   I (0.103, 0.999, 0.941): 3 Li at 2.71–3.11 Å, 3 Cs at 3.79–3.90 Å
   I (0.000, 0.000, 0.500): 2 Li at 2.71 Å, 4 Cs at 3.77 Å